Relaxed crystal structures (calculated, from a machine-learned potential, ±3 kJ/mol per atom)

K2TlAlBr6
Space group Fm-3m (No. 225), 40 atoms in the conventional cell
Cell: a = 11.080 Å
K ×8 at 0.2500 0.2500 0.2500
Al ×4 at 0.0000 0.0000 0.5000
Tl ×4 at 0.5000 0.0000 0.5000
Br ×24 at 0.2237 0.0000 0.5000
Volume 340.0 Å³ per formula unit, formation energy -1368 kJ/mol
Same arrangement of atoms: Sr2SmVO6, K2TlAsBr6, K2NaCoF6, Cs2HgAlBr6

La5Al4Br4
Space group I4/mcm (No. 140), 52 atoms in the conventional cell
Cell: a = 8.264 Å, c = 19.972 Å
La ×4 at 0.0000 0.0000 0.2500
La ×16 at 0.1627 0.3373 0.3868
Al ×16 at 0.1419 0.3581 0.2198
Br ×8 at 0.8572 0.6428 0.0000
Br ×8 at 0.5000 0.5000 0.4080
Volume 341.0 Å³ per formula unit, formation energy -1568 kJ/mol

LaAl3Br12
Space group P3_121 (No. 152), 48 atoms in the conventional cell
Cell: a = 10.278 Å, c = 18.413 Å
La ×3 at 0.0000 0.7248 0.6667
Al ×6 at 0.3691 0.6815 0.0588
Al ×3 at 0.8958 0.8958 0.5000
Br ×6 at 0.8850 0.5814 0.9788
Br ×6 at 0.2143 0.9682 0.9356
Br ×6 at 0.0811 0.5719 0.7814
Br ×6 at 0.5031 0.7866 0.7977
Br ×6 at 0.7622 0.3011 0.3766
Br ×6 at 0.7983 0.8740 0.1953
Volume 561.5 Å³ per formula unit, formation energy -2389 kJ/mol
Same arrangement of atoms: CeAl3Br12, NdAl3Br12

Mg16Al12Br
Space group Cm (No. 8), 58 atoms in the conventional cell
Cell: a = 10.571 Å, b = 14.531 Å, c = 9.052 Å, β = 122.60 °
Mg ×2 at 0.0069 0.0000 0.3467
Mg ×2 at 0.6619 0.0000 0.6825
Mg ×2 at 0.6905 0.0000 0.2924
Mg ×2 at 0.9971 0.0000 0.9958
Mg ×4 at 0.4682 0.8629 0.0038
Mg ×4 at 0.5522 0.8485 0.3988
Mg ×4 at 0.6509 0.3422 0.5942
Mg ×4 at 0.6704 0.3229 0.9864
Mg ×4 at 0.4802 0.8049 0.6770
Mg ×4 at 0.2993 0.2968 0.3194
Al ×2 at 0.3575 0.0000 0.1539
Al ×2 at 0.1570 0.0000 0.8035
Al ×4 at 0.7508 0.9055 0.0285
Al ×4 at 0.2647 0.9060 0.3443
Al ×4 at 0.8965 0.9043 0.6293
Al ×4 at 0.5075 0.3119 0.1881
Al ×4 at 0.3130 0.3083 0.8174
Br ×2 at 0.4271 0.0000 0.7510
Volume 585.7 Å³ per formula unit, formation energy -67 kJ/mol